## Crystal structures of H7ClO3 (calculated, from a machine-learned potential, ±7 meV/atom)

1) Cc, 106.3 Å³ per formula unit, energy above the lowest 0 meV/atom
   H: 1 O at 0.98–1.06 Å
   O: 2 to 3 H at 0.98–1.06 Å

2) Cc, 112.5 Å³ per formula unit, energy above the lowest 15 meV/atom
   H: 1 O at 0.97–1.03 Å
   O: 2 to 3 H at 0.97–1.03 Å

3) P1, 108.8 Å³ per formula unit, energy above the lowest 7 meV/atom
   H: 1 O at 0.98–1.04 Å
   O: 2 to 3 H at 0.98–1.04 Å


## Crystal structures of H7SIO10

A) I4_1/a, 192.2 Å³ per formula unit, relative energy 0 meV/atom; a = 18.426 Å, c = 9.055 Å
   H: 1 O at 0.99 Å
   S: 4 O at 1.45–1.55 Å
   I: 6 O at 1.86–1.88 Å
   O: 0 to 1 S at 1.45–1.55 Å, 0 to 1 H at 0.99 Å, 0 to 1 I at 1.86–1.88 Å

B) P-1, 193.1 Å³ per formula unit, relative energy 1 meV/atom; a = 5.690 Å, b = 5.860 Å, c = 12.116 Å, α = 86.5 °, β = 85.7 °, γ = 73.6 °
   H: 1 O at 0.98–1.00 Å
   S: 4 O at 1.44–1.55 Å
   I: 6 O at 1.86–1.88 Å
   O: 0 to 1 H at 0.98–1.00 Å, 0 to 1 I at 1.86–1.88 Å, 0 to 1 S at 1.44–1.55 Å


## Crystal structures of H8N2Se2O5 (±11 kJ/mol)

1) P2_12_12_1, 169.7 Å³ per formula unit, relative energy 0.0 kJ/mol; a = 6.918 Å, b = 7.386 Å, c = 13.287 Å
   H: 1 N at 1.03 Å
   Se: 3 O at 1.65–1.85 Å
   N: 4 H at 1.03 Å
   O: 1 to 2 Se at 1.65–1.85 Å
2) P2_12_12_1, 169.0 Å³ per formula unit, relative energy 1.4 kJ/mol; a = 7.037 Å, b = 7.466 Å, c = 12.871 Å
   H: 1 N at 1.02–1.04 Å
   Se: 3 O at 1.65–1.84 Å
   N: 4 H at 1.02–1.04 Å
   O: 1 to 2 Se at 1.65–1.84 Å


## Crystal structures of H8PN4I (±2 kcal/mol)

a) P4/nbm, 171.7 Å³ per formula unit, relative energy 0.0 kcal/mol; a = 8.454 Å, c = 4.805 Å
   P: 4 N at 1.62 Å
   H: 1 N at 1.01 Å
   N: 2 H at 1.01 Å, 1 P at 1.62 Å

b) P-1, 164.2 Å³ per formula unit, relative energy 108.9 kcal/mol; a = 5.039 Å, b = 7.467 Å, c = 9.000 Å, α = 84.2 °, β = 84.2 °, γ = 77.9 °
   P: 1 N at 1.72 Å, 1 P at 2.04 Å
   H: 1 N at 1.02–1.04 Å
   N: 1 to 3 H at 1.02–1.04 Å, 1 N at 1.44 Å, 0 to 1 P at 1.72 Å


## Crystal structures of H9BrO4

1) P1, 152.7 Å³ per formula unit, energy above the lowest 7.8 kcal/mol
   H: 1 O at 0.97–1.08 Å
   O: 2 to 3 H at 0.97–1.08 Å

2) P2_1, 140.6 Å³ per formula unit, energy above the lowest 5.2 kcal/mol
   H: 1 O at 0.97–1.03 Å
   O: 2 to 3 H at 0.97–1.03 Å

3) P2_1, 135.9 Å³ per formula unit, energy above the lowest 0.0 kcal/mol
   H: 1 O at 0.97–1.04 Å
   O: 2 to 3 H at 0.97–1.04 Å

4) P2_1, 138.4 Å³ per formula unit, energy above the lowest 3.7 kcal/mol
   H: 1 O at 0.97–1.06 Å
   O: 2 to 3 H at 0.97–1.06 Å


## Crystal structures of H9PN2O4 (±7 meV/atom)

1) P2_1/c, 137.0 Å³ per formula unit, energy above the lowest 2 meV/atom; a = 11.279 Å, b = 15.214 Å, c = 6.387 Å, β = 90.9 °
   P: 4 O at 1.52–1.60 Å
   H: 0 to 1 O at 1.00 Å, 0 to 1 N at 1.02–1.04 Å
   N: 4 H at 1.02–1.04 Å
   O: 0 to 1 H at 1.00 Å, 1 P at 1.52–1.60 Å

2) P2_1/c, 132.6 Å³ per formula unit, energy above the lowest 0 meV/atom; a = 10.684 Å, b = 6.642 Å, c = 7.928 Å, β = 109.5 °
   P: 4 O at 1.52–1.59 Å
   H: 0 to 1 O at 0.99 Å, 0 to 1 N at 1.03 Å
   N: 4 H at 1.03 Å
   O: 0 to 1 H at 0.99 Å, 1 P at 1.52–1.59 Å